Crystal structures (calculated, machine-learned potential, ±1.2 kcal/mol per atom)

### NaCu2H3S2O10
Space group Cm (No. 8), 36 atoms in the conventional cell
Cell: a = 8.764 Å, b = 6.152 Å, c = 7.456 Å, β = 118.86 °
Na ×2 at 0.4973 0.5000 0.9988; neighbours 8 O at 2.56–2.60 Å
Cu ×4 at 0.7499 0.2470 0.4972; neighbours 6 O at 1.91–2.31 Å
H ×2 at 0.7098 0.5000 0.7286; neighbours 1 O at 0.99 Å
H ×2 at 0.7931 0.0000 0.2766; neighbours 1 O at 0.98 Å
H ×2 at 0.5207 0.5000 0.5124; neighbours 1 O at 1.07 Å
S ×2 at 0.4071 0.0000 0.1963; neighbours 4 O at 1.45–1.49 Å
S ×2 at 0.0890 0.5000 0.8012; neighbours 4 O at 1.44–1.49 Å
O ×2 at 0.7127 0.0000 0.0173; neighbours 1 S at 1.44 Å, 1 Na at 2.56 Å
O ×2 at 0.7845 0.5000 0.9793; neighbours 1 S at 1.45 Å, 1 Na at 2.59 Å
O ×2 at 0.8079 0.5000 0.3103; neighbours 1 S at 1.48 Å, 2 Cu at 2.30 Å, 1 Na at 2.59 Å
O ×2 at 0.6854 0.0000 0.6841; neighbours 1 S at 1.48 Å, 2 Cu at 2.31 Å, 1 Na at 2.60 Å
O ×4 at 0.5185 0.1977 0.2510; neighbours 1 S at 1.49 Å, 1 Cu at 1.99 Å, 1 Na at 2.59 Å
O ×4 at 0.9771 0.3024 0.7475; neighbours 1 S at 1.49 Å, 1 Cu at 1.99 Å, 1 Na at 2.59 Å
O ×2 at 0.6590 0.5000 0.5779; neighbours 2 H at 0.99–1.07 Å, 2 Cu at 1.97 Å
O ×2 at 0.8424 0.0000 0.4257; neighbours 1 H at 0.98 Å, 2 Cu at 1.91 Å
Volume 176.0 Å³ per formula unit, formation energy −598 kcal/mol

---

### Na2CuH4S2O10
Space group P2_1/c (No. 14), 38 atoms in the conventional cell
Cell: a = 5.740 Å, b = 12.567 Å, c = 5.491 Å, β = 108.52 °
Na ×4 at 0.4295 0.3758 0.7881; neighbours 7 O at 2.36–2.53 Å
Cu ×2 at 0.0000 0.5000 0.0000; neighbours 6 O at 1.94–2.45 Å
H ×4 at 0.0713 0.2992 0.0146; neighbours 1 O at 0.98 Å
H ×4 at 0.2942 0.3545 0.2154; neighbours 1 O at 0.98 Å
S ×4 at 0.7615 0.3822 0.4541; neighbours 4 O at 1.46–1.50 Å
O ×4 at 0.9982 0.3284 0.5122; neighbours 1 S at 1.46 Å, 1 Na at 2.53 Å
O ×4 at 0.7055 0.4424 0.2125; neighbours 1 S at 1.47 Å, 2 Na at 2.41–2.51 Å, 1 Cu at 2.45 Å
O ×4 at 0.7657 0.4583 0.6658; neighbours 1 S at 1.50 Å, 1 Cu at 1.97 Å, 1 Na at 2.46 Å
O ×4 at 0.5611 0.3065 0.4395; neighbours 1 S at 1.48 Å, 2 Na at 2.43–2.47 Å
O ×4 at 0.1705 0.3647 0.0467; neighbours 2 H at 0.98 Å, 1 Cu at 1.94 Å, 1 Na at 2.36 Å
Volume 187.8 Å³ per formula unit, formation energy −689 kcal/mol

---

### Na5Cu2H14S4O19
Space group P2_1/c (No. 14), 176 atoms in the conventional cell
Cell: a = 15.251 Å, b = 9.472 Å, c = 13.706 Å, β = 107.08 °
Na ×4 at 0.4775 0.7250 0.7441; neighbours 6 O at 2.33–2.44 Å
Na ×4 at 0.3392 0.9619 0.8224; neighbours 6 O at 2.31–2.97 Å
Na ×4 at 0.2451 0.2429 0.9162; neighbours 6 O at 2.35–2.46 Å
Na ×4 at 0.3437 0.9645 0.5705; neighbours 6 O at 2.32–2.54 Å
Na ×4 at 0.0085 0.4560 0.8843; neighbours 6 O at 2.35–2.48 Å
Cu ×4 at 0.3313 0.4413 0.6933
Cu ×4 at 0.4705 0.7491 0.9921; neighbours 4 O at 1.94–1.96 Å
H ×4 at 0.2546 0.7771 0.9794; neighbours 1 O at 0.97 Å
H ×4 at 0.2619 0.6992 0.8810; neighbours 1 O at 0.98 Å
H ×4 at 0.1582 0.4747 0.0547; neighbours 1 O at 0.98 Å
H ×4 at 0.1405 0.6375 0.0475; neighbours 1 O at 0.97 Å
H ×4 at 0.9656 0.2929 0.7058; neighbours 1 O at 0.97 Å
H ×4 at 0.8781 0.2878 0.7408; neighbours 1 O at 0.98 Å
H ×4 at 0.1598 0.4971 0.7944; neighbours 1 O at 0.98 Å
H ×4 at 0.1080 0.3591 0.7562; neighbours 1 O at 0.97 Å
H ×4 at 0.0524 0.1521 0.9443; neighbours 1 O at 0.98 Å
H ×4 at 0.9497 0.1817 0.9397; neighbours 1 O at 0.97 Å
H ×4 at 0.9578 0.7300 0.9099; neighbours 1 O at 0.98 Å
H ×4 at 0.8840 0.6744 0.8119; neighbours 1 O at 0.98 Å
H ×4 at 0.1607 0.9855 0.9819; neighbours 1 O at 0.97 Å
H ×4 at 0.1192 0.9855 0.8658; neighbours 1 O at 0.98 Å
S ×4 at 0.4179 0.4609 0.5830; neighbours 3 O at 1.48–1.54 Å
S ×4 at 0.4158 0.4590 0.8615; neighbours 3 O at 1.48–1.54 Å
S ×4 at 0.2531 0.6513 0.6741; neighbours 3 O at 1.50–1.52 Å
S ×4 at 0.2880 0.2107 0.6788; neighbours 3 O at 1.51 Å
O ×4 at 0.3669 0.4228 0.4768; neighbours 1 S at 1.48 Å, 2 Na at 2.31–2.39 Å
O ×4 at 0.4501 0.6118 0.5872; neighbours 1 S at 1.51 Å, 1 Cu at 1.94 Å, 1 Na at 2.33 Å
O ×4 at 0.5067 0.3729 0.6119; neighbours 1 S at 1.54 Å, 1 Cu at 1.95 Å, 2 Na at 2.37–2.41 Å
O ×4 at 0.5066 0.3760 0.8893; neighbours 1 S at 1.54 Å, 1 Cu at 1.96 Å, 2 Na at 2.34–2.39 Å
O ×4 at 0.4443 0.6114 0.8815; neighbours 1 S at 1.51 Å, 1 Cu at 1.95 Å, 1 Na at 2.35 Å
O ×4 at 0.3662 0.4122 0.9338; neighbours 1 S at 1.48 Å, 2 Na at 2.32–2.40 Å
O ×4 at 0.1999 0.6580 0.7516; neighbours 1 S at 1.51 Å
O ×4 at 0.1834 0.6698 0.5700; neighbours 1 S at 1.52 Å
O ×4 at 0.3137 0.7797 0.6913; neighbours 1 S at 1.50 Å, 3 Na at 2.44–2.54 Å
O ×4 at 0.2338 0.1586 0.7479; neighbours 1 S at 1.51 Å, 2 Na at 2.40–2.48 Å
O ×4 at 0.2369 0.1635 0.5722; neighbours 1 S at 1.51 Å, 2 Na at 2.35–2.50 Å
O ×4 at 0.3758 0.1266 0.7090; neighbours 1 S at 1.51 Å, 3 Na at 2.33–2.38 Å
O ×4 at 0.2972 0.7317 0.9487; neighbours 2 H at 0.97 Å, 2 Na at 2.46–2.97 Å
O ×4 at 0.1101 0.5464 0.0347; neighbours 2 H at 0.97 Å, 2 Na at 2.35–2.38 Å
O ×4 at 0.9232 0.3529 0.7278; neighbours 2 H at 0.97 Å, 1 Na at 2.37 Å
O ×4 at 0.1327 0.4148 0.8172; neighbours 2 H at 0.97 Å, 2 Na at 2.37–2.46 Å
O ×4 at 0.0110 0.2215 0.9600; neighbours 2 H at 0.97 Å, 1 Na at 2.45 Å
O ×4 at 0.9492 0.6988 0.8395; neighbours 2 H at 0.98 Å, 1 Na at 2.48 Å
O ×4 at 0.1408 0.0494 0.9240; neighbours 2 H at 0.97 Å, 1 Na at 2.45 Å
Volume 473.1 Å³ per formula unit, formation energy −1420 kcal/mol